# Crystal structures (computed, from a machine-learned potential, ±0.03 eV per atom)

### CuTeO5
Space group P2_12_12_1 (No. 19), 28 atoms in the conventional cell
Cell: a = 4.911 Å, b = 6.602 Å, c = 11.951 Å
Cu ×4 at 0.0592 0.4148 0.0655; neighbours 4 O at 1.87–2.03 Å
Te ×4 at 0.3287 0.6769 0.8354; neighbours 4 O at 1.77–1.96 Å
O ×4 at 0.7608 0.0745 0.0823; neighbours 1 O at 1.49 Å, 1 Te at 1.96 Å, 1 Cu at 2.03 Å
O ×4 at 0.5314 0.7991 0.9427; neighbours 1 Te at 1.81 Å, 1 Cu at 1.90 Å
O ×4 at 0.9705 0.4372 0.2237; neighbours 1 Te at 1.82 Å, 1 Cu at 1.95 Å
O ×4 at 0.5367 0.3654 0.9572; neighbours 1 O at 1.49 Å, 1 Cu at 1.87 Å
O ×4 at 0.0063 0.7726 0.7951; neighbours 1 Te at 1.77 Å
Volume 96.9 Å³ per formula unit, formation energy -3.02 eV per formula unit

---

### CuTe4O12
Space group P2 (No. 3), 17 atoms in the conventional cell
Cell: a = 5.311 Å, b = 5.114 Å, c = 7.378 Å, β = 93.04 °
Cu ×1 at 0.0000 0.9993 0.5000; neighbours 3 O at 1.97 Å
Te ×2 at 0.5072 0.0019 0.7549; neighbours 6 O at 1.92–1.97 Å
Te ×2 at 0.9972 0.4984 0.2427; neighbours 6 O at 1.91–1.99 Å
O ×2 at 0.2987 0.6959 0.3095; neighbours 2 Te at 1.93 Å
O ×1 at 0.5000 0.8763 0.0000; neighbours 2 Te at 1.92 Å
O ×2 at 0.8046 0.8072 0.3085; neighbours 2 Te at 1.96 Å, 1 Cu at 1.97 Å
O ×2 at 0.8183 0.1875 0.8099; neighbours 2 Te at 1.92 Å
O ×1 at 0.0000 0.6260 0.0000; neighbours 2 Te at 1.91 Å
O ×1 at 0.0000 0.3838 0.5000; neighbours 1 Cu at 1.97 Å, 2 Te at 1.99 Å
O ×2 at 0.3137 0.3107 0.8106; neighbours 2 Te at 1.93 Å
O ×1 at 0.5000 0.1112 0.5000; neighbours 2 Te at 1.96 Å
Volume 200.1 Å³ per formula unit, formation energy -15.13 eV per formula unit